## Crystal structure (computed, from a machine-learned potential, ±1.2 kcal/mol per atom)

KLiH4N2S2O6
Space group P2_1 (No. 4), 32 atoms in the conventional cell
Cell: a = 5.130 Å, b = 8.413 Å, c = 8.748 Å, β = 105.14 °
K ×2; neighbours 8 O at 2.64–3.40 Å, 1 N at 2.87 Å
Li ×2; neighbours 4 O at 1.90–1.93 Å
H ×2; neighbours 1 N at 1.02 Å
H ×2; neighbours 1 N at 1.02 Å
H ×2; neighbours 1 N at 1.02 Å
H ×2; neighbours 1 N at 1.02 Å
S ×2; neighbours 3 O at 1.44–1.46 Å, 1 N at 1.63 Å
S ×2; neighbours 3 O at 1.45 Å, 1 N at 1.65 Å
N ×2; neighbours 2 H at 1.02 Å, 1 S at 1.63 Å, 1 K at 2.87 Å
N ×2; neighbours 2 H at 1.02 Å, 1 S at 1.65 Å
O ×2; neighbours 1 S at 1.44 Å, 2 K at 2.64–2.80 Å
O ×2; neighbours 1 S at 1.46 Å, 1 Li at 1.90 Å, 1 K at 2.95 Å
O ×2; neighbours 1 S at 1.46 Å, 1 Li at 1.92 Å
O ×2; neighbours 1 S at 1.45 Å, 2 K at 2.80–3.09 Å
O ×2; neighbours 1 S at 1.45 Å, 1 Li at 1.90 Å, 1 K at 2.91 Å
O ×2; neighbours 1 S at 1.46 Å, 1 Li at 1.93 Å, 2 K at 2.77–3.40 Å
Volume 182.2 Å³ per formula unit, formation energy −475 kcal/mol